Mixtures of solids and their lowest-energy products at 0 K (computed, machine-learned potential)

MgS + Pt: no products of lower energy found
3 TcO2 + 4 Pm -> 3 Tc + 2 Pm2O3   -2324 ± 20 kJ/mol
BaTe + ZrTe2: no products of lower energy found

* * *

Solid-state reactions, energies at 0 K

3 MgS + 2 YCl3 ⟶ 3 MgCl2 + Y2S3   -14 ± 7 kcal/mol
3 KCl + YI3 ⟶ 3 KI + YCl3   -15 ± 1.7 kcal/mol
3 BeF2 + Nd2S3 ⟶ 3 BeS + 2 NdF3   24 ± 7 kcal/mol
Al2S3 + 2 GdN ⟶ 2 AlN + Gd2S3   -113 ± 7 kcal/mol

* * *

Mixtures of solids and their lowest-energy products at 0 K

MgS + 2 Zr → Mg + Zr2S
Formation energies (kcal/mol): MgS -80.509; Zr 0.000; Mg 0.000; Zr2S -88.022.
ΔE = 1×(0.000) + 1×(-88.022) − 1×(-80.509) − 2×(0.000) ≈ -8 ± 3 kcal/mol

GeCl4 + 2 V → Ge + 2 VCl2
Formation energies (kcal/mol): GeCl4 -131; V 0; Ge 0; VCl2 -111.
ΔE = 1×(0) + 2×(-111) − 1×(-131) − 2×(0) = -91 ± 3 kcal/mol

Yb2Se3 + Th → ThSe + 2 YbSe
Formation energies (kcal/mol): Yb2Se3 -215; Th 0; ThSe -80; YbSe -95.
ΔE = 1×(-80) + 2×(-95) − 1×(-215) − 1×(0) = -55 ± 5 kcal/mol

Cs2O + Er2O3 → 2 CsErO2
Formation energies (kcal/mol): Cs2O -81.1; Er2O3 -454.0; CsErO2 -275.7.
ΔE = 2×(-275.7) − 1×(-81.1) − 1×(-454.0) ≈ -16 ± 3 kcal/mol

CaF2 + YF3: no products of lower energy found

TlI3 + BaI2: no products of lower energy found

RhF3 + CaF2: no products of lower energy found

Au2O3 + As2O5 → 2 AuAsO4
Formation energies (kcal/mol): Au2O3 -7.4; As2O5 -218.1; AuAsO4 -117.8.
ΔE = 2×(-117.8) − 1×(-7.4) − 1×(-218.1) ≈ -10 ± 5 kcal/mol

Ca3N2 + 2 Sc → 3 Ca + 2 ScN
Formation energies (kcal/mol): Ca3N2 -97.2; Sc 0.0; Ca 0.0; ScN -98.5.
ΔE = 3×(0.0) + 2×(-98.5) − 1×(-97.2) − 2×(0.0) ≈ -100 ± 14 kcal/mol

19 Sb2Se3 + 30 Ce → 38 Sb + 3 Ce10Se19
Formation energies (kcal/mol): Sb2Se3 -32.07; Ce 0.00; Sb 0.00; Ce10Se19 -1352.00.
ΔE = 38×(0.00) + 3×(-1352.00) − 19×(-32.07) − 30×(0.00) ≈ -3447 ± 40 kcal/mol

* * *

MgS + Pb: no products of lower energy found

Na2S + ThS2: no products of lower energy found

PdO + In2O3: no products of lower energy found

3 ZnF2 + 2 Tb -> 3 Zn + 2 TbF3
Formation energies (kJ/mol): ZnF2 -772.5; Tb 0.0; Zn 0.0; TbF3 -1698.3.
ΔE = 3×(0.0) + 2×(-1698.3) − 3×(-772.5) − 2×(0.0) ≈ -1079 ± 20 kJ/mol

* * *

MgS + Fe: no products of lower energy found
Cs2Se + Pm2Se3: no products of lower energy found
2 MoCl6 + 3 Pb = 2 MoCl3 + 3 PbCl2   -206 ± 8 kcal/mol
3 XeF4 + 4 Fe = 3 Xe + 4 FeF3   -764 ± 9 kcal/mol
3 Ag2Se + 2 Gd = 6 Ag + Gd2Se3   -220 ± 10 kcal/mol
CeF4 + VF5: no products of lower energy found
Fe2O3 + 2 Gd = 2 Fe + Gd2O3   -241 ± 3 kcal/mol
NdF3 + YF3: no products of lower energy found

* * *

Isostructural MgX4S8, X = Ti, Mn, Fe, Co and Ni, R-3m (No. 166) (±3 kJ/mol per atom)

| compound | a (Å) | c (Å) | X–S distance (Å) | formation energy (kJ/mol) |
| --- | --- | --- | --- | --- |
| MgTi4S8 | 6.986 | 16.947 | 2.43 | -1883 |
| MgMn4S8 | 6.906 | 18.051 | 2.37 | -1081 |
| MgFe4S8 | 6.709 | 16.749 | 2.29 | -602 |
| MgCo4S8 | 6.747 | 16.128 | 2.25 | -651 |
| MgNi4S8 | 6.791 | 16.869 | 2.28 | -589 |

* * *

Isostructural MgJ2S4, J = La, Ce, Pr, Nd, Sm, Gd, Dy and Er, Fd-3m (No. 227) (±0.03 eV/atom)

compound  a (Å)   volume per formula unit (Å³)  formation energy from the elements (eV/atom)
MgLa2S4   11.571  193.6                         −2.110
MgCe2S4   11.454  187.8                         −2.118
MgPr2S4   11.387  184.6                         −2.098
MgNd2S4   11.338  182.2                         −2.109
MgSm2S4   11.248  177.9                         −2.118
MgGd2S4   11.162  173.8                         −2.138
MgDy2S4   11.084  170.2                         −2.178
MgEr2S4   11.021  167.3                         −2.201

* * *

Median bond lengths in relaxed crystals

| bond | neighbours | average length, median (Å) | average length, middle 80% (Å) | crystals | example |
| --- | --- | --- | --- | --- | --- |
| Mg(II)–S | 4 | 2.43 | 2.40–2.61 | 19 | MgGd2S4 |
| Mg(II)–S | 6 | 2.59 | 2.56–2.66 | 17 | MgLu2S4 |